Relaxed crystal structures (computed, ±0.03 eV per atom)

### MgMn6O9F3
Space group Pm (No. 6), 19 atoms in the conventional cell
Cell: a = 4.957 Å, b = 8.707 Å, c = 5.031 Å, β = 101.24 °
Mg ×1 at 0.5030 0.0000 0.0251; neighbours 4 O at 1.95–2.08 Å, 2 F at 1.95 Å
Mn ×2 at 0.0177 0.6621 0.9926; neighbours 4 O at 1.81–2.03 Å, 2 F at 2.11–2.29 Å
Mn ×1 at 0.0080 0.0000 0.9890; neighbours 4 O at 1.79–1.95 Å, 2 F at 1.98 Å
Mn ×2 at 0.4783 0.8240 0.5239; neighbours 5 O at 1.84–2.41 Å
Mn ×1 at 0.5010 0.5000 0.5114; neighbours 4 O at 1.91 Å, 1 F at 2.16 Å
O ×2 at 0.1897 0.1497 0.8562; neighbours 3 Mn at 1.79–2.41 Å, 1 Mg at 2.08 Å
O ×2 at 0.3096 0.6670 0.3105; neighbours 3 Mn at 1.84–1.94 Å
O ×1 at 0.2950 0.0000 0.3155; neighbours 1 Mg at 1.95 Å, 3 Mn at 1.95–1.98 Å
O ×2 at 0.7057 0.6699 0.6905; neighbours 3 Mn at 1.85–1.95 Å
O ×1 at 0.6828 0.0000 0.7129; neighbours 3 Mn at 1.91–1.98 Å, 1 Mg at 1.95 Å
O ×1 at 0.8632 0.5000 0.1324; neighbours 2 Mn at 1.81 Å
F ×1 at 0.2247 0.5000 0.7935; neighbours 3 Mn at 2.11–2.16 Å
F ×2 at 0.7949 0.1450 0.1712; neighbours 1 Mg at 1.95 Å, 2 Mn at 1.98–2.29 Å
Volume 213.0 Å³ per formula unit, formation energy -41.24 eV per formula unit

### MgMn6O7F5
Space group P1 (No. 1), 19 atoms in the conventional cell
Cell: a = 5.780 Å, b = 5.838 Å, c = 7.756 Å, α = 106.88 °, β = 97.95 °, γ = 114.60 °
Mg ×1 at 0.0039 0.9925 0.5036; neighbours 4 F at 1.97–2.02 Å, 2 O at 1.98–2.01 Å
Mn ×1 at 0.2977 0.5641 0.8755; neighbours 4 O at 1.88–2.05 Å, 1 F at 2.08 Å
Mn ×1 at 0.6446 0.0177 0.6981; neighbours 3 O at 1.81–1.97 Å, 3 F at 2.02–2.31 Å
Mn ×1 at 0.3611 0.9681 0.3110; neighbours 3 O at 1.83–1.94 Å, 3 F at 2.07–2.34 Å
Mn ×1 at 0.6823 0.4138 0.1223; neighbours 4 O at 2.02–2.13 Å, 1 F at 2.23 Å
Mn ×1 at 0.0008 0.4934 0.5026; neighbours 4 O at 1.86–1.96 Å, 2 F at 2.28–2.30 Å
Mn ×1 at 0.0238 0.0290 0.0031; neighbours 3 O at 1.85–1.93 Å, 3 F at 1.97–2.29 Å
O ×1 at 0.3475 0.7106 0.6869; neighbours 3 Mn at 1.86–1.92 Å
O ×1 at 0.0492 0.6932 0.3388; neighbours 3 Mn at 1.93–2.13 Å, 1 Mg at 1.98 Å
O ×1 at 0.7845 0.1601 0.9519; neighbours 3 Mn at 1.81–2.02 Å
O ×1 at 0.2331 0.8558 0.0507; neighbours 3 Mn at 1.86–2.05 Å
O ×1 at 0.6555 0.2788 0.3383; neighbours 3 Mn at 1.83–2.05 Å
O ×1 at 0.9641 0.2981 0.6728; neighbours 3 Mn at 1.96–1.97 Å, 1 Mg at 2.01 Å
O ×1 at 0.3026 0.3415 0.0073; neighbours 3 Mn at 1.85–2.06 Å
F ×1 at 0.0817 0.1662 0.3208; neighbours 1 Mg at 1.97 Å, 3 Mn at 2.28–2.34 Å
F ×1 at 0.4018 0.1577 0.5940; neighbours 1 Mg at 2.01 Å, 2 Mn at 2.08 Å
F ×1 at 0.9200 0.8221 0.6873; neighbours 1 Mg at 1.97 Å, 3 Mn at 2.26–2.31 Å
F ×1 at 0.6030 0.8328 0.4222; neighbours 1 Mg at 2.02 Å, 2 Mn at 2.02–2.07 Å
F ×1 at 0.7025 0.7045 0.9841; neighbours 3 Mn at 1.97–2.23 Å
Volume 217.3 Å³ per formula unit, formation energy -45.58 eV per formula unit

### MgMn6O10F2
Space group P1 (No. 1), 19 atoms in the conventional cell
Cell: a = 4.934 Å, b = 5.031 Å, c = 8.601 Å, α = 87.41 °, β = 86.99 °, γ = 78.37 °
Mg ×1 at 0.5255 0.9694 0.9991; neighbours 5 O at 1.93–2.15 Å, 1 F at 2.00 Å
Mn ×1 at 0.0165 0.0259 0.9903; neighbours 5 O at 1.77–1.95 Å, 1 F at 1.99 Å, 1 Mn at 2.81 Å
Mn ×1 at 0.0021 0.0091 0.6646; neighbours 5 O at 1.89–2.26 Å, 1 F at 2.24 Å, 1 Mn at 2.81 Å
Mn ×1 at 0.0115 0.0117 0.3298; neighbours 4 O at 1.74–1.92 Å, 2 F at 1.93–2.10 Å
Mn ×1 at 0.4516 0.4597 0.1741; neighbours 5 O at 1.86–2.20 Å
Mn ×1 at 0.4671 0.4790 0.8229; neighbours 5 O at 1.85–2.14 Å
Mn ×1 at 0.5218 0.5254 0.4937; neighbours 4 O at 1.89–1.91 Å, 1 F at 2.24 Å
O ×1 at 0.2244 0.1714 0.8511; neighbours 3 Mn at 1.77–2.26 Å, 1 Mg at 2.08 Å
O ×1 at 0.1583 0.1457 0.4797; neighbours 2 Mn at 1.74–1.89 Å
O ×1 at 0.1971 0.1508 0.1591; neighbours 3 Mn at 1.87–2.20 Å, 1 Mg at 2.15 Å
O ×1 at 0.3019 0.6956 0.0000; neighbours 1 Mg at 1.93 Å, 3 Mn at 1.95 Å
O ×1 at 0.2985 0.6945 0.6607; neighbours 3 Mn at 1.85–1.93 Å
O ×1 at 0.2846 0.6858 0.3312; neighbours 3 Mn at 1.86–1.91 Å
O ×1 at 0.6852 0.3028 0.9993; neighbours 3 Mn at 1.92–1.98 Å, 1 Mg at 1.99 Å
O ×1 at 0.7021 0.3190 0.6611; neighbours 3 Mn at 1.87–1.92 Å
O ×1 at 0.6986 0.3074 0.3269; neighbours 3 Mn at 1.87–1.92 Å
O ×1 at 0.8423 0.8680 0.8484; neighbours 2 Mn at 1.83–1.90 Å, 1 Mg at 1.98 Å
F ×1 at 0.8001 0.8281 0.4791; neighbours 3 Mn at 1.93–2.24 Å
F ×1 at 0.8108 0.8506 0.1575; neighbours 2 Mn at 1.99–2.10 Å, 1 Mg at 2.00 Å
Volume 208.7 Å³ per formula unit, formation energy -39.57 eV per formula unit